Lowest-energy products of mixtures of solids, 0 K (calculated)

CsI + Lu: no products of lower energy found
WCl6 + FeCl2: no products of lower energy found
3 GeS + 2 Sc ⟶ 3 Ge + Sc2S3   −9.24 ± 0.3 eV
PtSe2 + Th ⟶ Pt + ThSe2   −4.89 ± 0.15 eV
3 ZnO + 2 Er ⟶ 3 Zn + Er2O3   −8.73 ± 0.16 eV
Er2Te3 + W: no products of lower energy found
As2Te3 + Sm2Te3 ⟶ 2 As + 2 SmTe3   −0.58 ± 0.4 eV
NaI + TlI: no products of lower energy found

* * *

CsI + Tb: no products of lower energy found
GeO2 + Rh2O3: no products of lower energy found
RbBr + TmBr3: no products of lower energy found
3 HgTe + 2 Tm -> 3 Hg + Tm2Te3   −159 ± 7 kcal/mol
Tm2Se3 + SrSe: no products of lower energy found
ZnSe + BeSe: no products of lower energy found
RhF3 + CoF3: no products of lower energy found
IrS2 + SrS: no products of lower energy found
Ce2Se3 + MnSe: no products of lower energy found
3 YbF3 + Al -> AlF3 + 3 YbF2   −8 ± 6 kcal/mol

* * *

Iodides of Cs (±0.7 kcal/mol per atom of the compound)

{"compound": "CsI", "I per Cs": "1.00", "formation energy per Cs (kcal/mol)": "-83", "formation energy per I (kcal/mol)": "-83"}
{"compound": "CsI3", "I per Cs": "3.00", "formation energy per Cs (kcal/mol)": "-87", "formation energy per I (kcal/mol)": "-29"}
{"compound": "CsI4", "I per Cs": "4.00", "formation energy per Cs (kcal/mol)": "-87", "formation energy per I (kcal/mol)": "-22"}

CsI + I2 → CsI3: -4 ± 1.8 kcal/mol, or -2 per I
2 CsI3 + I2 -> 2 CsI4: -1 ± 5 kcal/mol, or 0 per I

* * *

Reaction energies between solids at 0 K

CsI + AgCl -> CsCl + AgI   -0.32 ± 0.03 eV
2 Ag3N + Sc2S3 -> 3 Ag2S + 2 ScN   -5.00 ± 0.4 eV
AlCl3 + YN -> AlN + YCl3   -2.59 ± 0.2 eV
3 CaTe + La2Se3 -> 3 CaSe + La2Te3   -0.15 ± 0.3 eV
ZnI2 + CdS -> ZnS + CdI2   -0.37 ± 0.11 eV
3 ZnCl2 + 2 ScBr3 -> 3 ZnBr2 + 2 ScCl3   -1.88 ± 0.12 eV
3 ZnF2 + Cd3N2 -> Zn3N2 + 3 CdF2   -0.52 ± 0.5 eV
2 CsBr + ZnCl2 -> 2 CsCl + ZnBr2   0.12 ± 0.05 eV
Cs2S + CdCl2 -> 2 CsCl + CdS   -2.97 ± 0.14 eV
6 Ag2Se + Zr3N4 -> 4 Ag3N + 3 ZrSe2   13.88 ± 0.9 eV